# Crystal structure (computed, machine-learned potential, ±5 kJ/mol per atom)

### Mg6Si5
Space group P1 (No. 1), 22 atoms in the conventional cell
Cell: a = 5.272 Å, b = 5.992 Å, c = 14.020 Å, α = 91.59 °, β = 99.23 °, γ = 97.83 °
Mg ×1 at 0.2977 0.8654 0.9930; neighbours 2 Si at 2.66–2.70 Å, 9 Mg at 3.10–3.44 Å
Mg ×1 at 0.7614 0.6076 0.5056; neighbours 5 Si at 2.73–3.03 Å, 7 Mg at 3.11–3.51 Å
Mg ×1 at 0.2014 0.5783 0.3441; neighbours 6 Si at 2.67–2.94 Å, 3 Mg at 3.13–3.51 Å
Mg ×1 at 0.8037 0.1162 0.6000; neighbours 5 Si at 2.71–3.00 Å, 4 Mg at 3.25–3.38 Å
Mg ×1 at 0.1497 0.2580 0.8408; neighbours 6 Si at 2.74–3.08 Å, 6 Mg at 3.07–3.39 Å
Mg ×1 at 0.7120 0.1803 0.1778; neighbours 5 Si at 2.73–2.90 Å, 7 Mg at 3.05–3.44 Å
Mg ×1 at 0.9228 0.9968 0.3759; neighbours 5 Si at 2.68–2.91 Å, 4 Mg at 3.11–3.38 Å
Mg ×1 at 0.3181 0.5172 0.6508; neighbours 8 Si at 2.65–3.12 Å, 5 Mg at 3.30–3.49 Å
Mg ×1 at 0.7140 0.7932 0.8552; neighbours 4 Si at 2.72–2.91 Å, 6 Mg at 3.21–3.49 Å
Mg ×1 at 0.8397 0.7031 0.1080; neighbours 4 Si at 2.74–2.93 Å, 6 Mg at 3.10–3.33 Å
Mg ×1 at 0.2226 0.3503 0.0736; neighbours 2 Si at 2.72–2.73 Å, 8 Mg at 2.94–3.32 Å
Mg ×1 at 0.6887 0.2840 0.9655; neighbours 1 Si at 2.63 Å, 9 Mg at 2.94–3.45 Å
Si ×1 at 0.3370 0.8590 0.5153; neighbours 2 Si at 2.42–2.47 Å, 5 Mg at 2.79–2.91 Å
Si ×1 at 0.3146 0.2558 0.4945; neighbours 2 Si at 2.40–2.42 Å, 5 Mg at 2.65–3.00 Å
Si ×1 at 0.2003 0.0660 0.2222; neighbours 2 Si at 2.39 Å, 5 Mg at 2.73–2.93 Å
Si ×1 at 0.2693 0.9973 0.6754; neighbours 3 Si at 2.40–2.47 Å, 4 Mg at 2.71–3.12 Å
Si ×1 at 0.8351 0.5348 0.6988; neighbours 2 Si at 2.38–2.41 Å, 6 Mg at 2.69–3.06 Å
Si ×1 at 0.6911 0.5800 0.2930; neighbours 2 Si at 2.39–2.41 Å, 6 Mg at 2.67–2.94 Å
Si ×1 at 0.3917 0.7467 0.1780; neighbours 2 Si at 2.39 Å, 6 Mg at 2.70–2.90 Å
Si ×1 at 0.6258 0.2247 0.7765; neighbours 2 Si at 2.40 Å, 6 Mg at 2.63–2.97 Å
Si ×1 at 0.1835 0.7552 0.8046; neighbours 2 Si at 2.38–2.41 Å, 6 Mg at 2.66–3.08 Å
Si ×1 at 0.5230 0.2336 0.3550; neighbours 3 Si at 2.39–2.41 Å, 4 Mg at 2.68–3.03 Å
Volume 216.3 Å³ per formula unit, formation energy 80 kJ/mol